## Relaxed crystal structures (computed, ±0.05 eV/atom)

NdMnSi
Space group P4/nmm (No. 129), 6 atoms in the conventional cell, origin choice 2
Cell: a = 4.091 Å, c = 7.219 Å
Nd ×2 at 0.2500 0.2500 0.3379; neighbours 5 Si at 3.04–3.26 Å, 4 Mn at 3.18 Å, 8 Nd at 3.72–4.09 Å
Mn ×2 at 0.2500 0.7500 0.0000; neighbours 4 Si at 2.55 Å, 4 Mn at 2.89 Å, 4 Nd at 3.18 Å
Si ×2 at 0.2500 0.2500 0.7892; neighbours 4 Mn at 2.55 Å, 5 Nd at 3.04–3.26 Å
Volume 60.4 Å³ per formula unit, formation energy -0.574 eV/atom

---

Bi3P3O13
Space group P1 (No. 1), 38 atoms in the conventional cell
Cell: a = 6.761 Å, b = 7.954 Å, c = 11.250 Å, α = 91.62 °, β = 93.49 °, γ = 90.68 °
Bi ×1 at 0.7733 0.3376 0.2069; neighbours 6 O at 2.00–2.16 Å
Bi ×1 at 0.2185 0.6615 0.7936; neighbours 6 O at 2.00–2.16 Å
Bi ×1 at 0.7455 0.7641 0.4627; neighbours 5 O at 2.11–2.70 Å
Bi ×1 at 0.5003 0.0009 0.0026; neighbours 6 O at 2.25–2.44 Å
Bi ×1 at 0.2522 0.2375 0.5365; neighbours 5 O at 2.11–2.68 Å
Bi ×1 at 0.9999 0.9987 0.9978; neighbours 6 O at 2.25–2.47 Å
P ×1 at 0.7567 0.1792 0.4799; neighbours 4 O at 1.51–1.60 Å
P ×1 at 0.2418 0.8230 0.5205; neighbours 4 O at 1.51–1.60 Å
P ×1 at 0.7320 0.7692 0.7694; neighbours 4 O at 1.52–1.56 Å
P ×1 at 0.2703 0.2299 0.2307; neighbours 4 O at 1.52–1.56 Å
P ×1 at 0.2435 0.3396 0.8818; neighbours 4 O at 1.51–1.60 Å
P ×1 at 0.7620 0.6593 0.1177; neighbours 4 O at 1.51–1.60 Å
O ×1 at 0.2355 0.4010 0.7473; neighbours 1 P at 1.60 Å, 2 Bi at 2.13–2.68 Å
O ×1 at 0.4133 0.7393 0.4641; neighbours 1 P at 1.51 Å, 1 Bi at 2.25 Å
O ×1 at 0.7479 0.8435 0.6474; neighbours 1 P at 1.52 Å, 1 Bi at 2.15 Å
O ×1 at 0.4329 0.2476 0.9115; neighbours 1 P at 1.51 Å, 1 Bi at 2.28 Å
O ×1 at 0.1635 0.6976 0.6161; neighbours 1 P at 1.60 Å, 1 Bi at 2.04 Å
O ×1 at 0.2261 0.8838 0.8820; neighbours 3 Bi at 2.00–2.39 Å
O ×1 at 0.8379 0.3025 0.3838; neighbours 1 P at 1.60 Å, 1 Bi at 2.04 Å
O ×1 at 0.9472 0.7507 0.0861; neighbours 1 P at 1.51 Å, 1 Bi at 2.27 Å
O ×1 at 0.6899 0.0136 0.4125; neighbours 1 P at 1.55 Å, 1 Bi at 2.11 Å
O ×1 at 0.3083 0.9886 0.5882; neighbours 1 P at 1.55 Å, 1 Bi at 2.11 Å
O ×1 at 0.9026 0.6469 0.7985; neighbours 1 P at 1.54 Å, 1 Bi at 2.14 Å
O ×1 at 0.7519 0.1154 0.1183; neighbours 3 Bi at 2.00–2.40 Å
O ×1 at 0.4591 0.3396 0.2290; neighbours 1 P at 1.54 Å, 1 Bi at 2.15 Å
O ×1 at 0.2454 0.5196 0.9453; neighbours 1 P at 1.58 Å, 1 Bi at 2.07 Å
O ×1 at 0.2475 0.1555 0.3521; neighbours 1 P at 1.52 Å, 1 Bi at 2.16 Å
O ×1 at 0.5750 0.7585 0.0979; neighbours 1 P at 1.51 Å, 1 Bi at 2.28 Å
O ×1 at 0.0631 0.8452 0.4360; neighbours 1 P at 1.51 Å, 1 Bi at 2.28 Å
O ×1 at 0.5845 0.2643 0.5346; neighbours 1 P at 1.51 Å, 1 Bi at 2.26 Å
O ×1 at 0.5353 0.6747 0.7802; neighbours 1 P at 1.53 Å, 1 Bi at 2.16 Å
O ×1 at 0.7828 0.5989 0.2523; neighbours 1 P at 1.60 Å, 2 Bi at 2.13–2.70 Å
O ×1 at 0.2805 0.0807 0.1387; neighbours 1 P at 1.56 Å, 2 Bi at 2.28–2.47 Å
O ×1 at 0.7466 0.9180 0.8629; neighbours 1 P at 1.56 Å, 2 Bi at 2.29–2.44 Å
O ×1 at 0.0899 0.3366 0.1921; neighbours 1 P at 1.54 Å, 1 Bi at 2.16 Å
O ×1 at 0.0582 0.2407 0.9026; neighbours 1 P at 1.51 Å, 1 Bi at 2.27 Å
O ×1 at 0.9343 0.1575 0.5655; neighbours 1 P at 1.51 Å, 1 Bi at 2.28 Å
O ×1 at 0.7446 0.4790 0.0548; neighbours 1 P at 1.58 Å, 1 Bi at 2.07 Å
Volume 301.8 Å³ per formula unit, formation energy -1.785 eV/atom

---

Ba3CoN3
Space group P6_3/m (No. 176), 14 atoms in the conventional cell
Cell: a = 8.071 Å, c = 5.519 Å
Ba ×6 at 0.9247 0.6344 0.2500; neighbours 5 N at 2.73–3.10 Å
Co ×2 at 0.6667 0.3333 0.7500; neighbours 3 N at 1.83 Å
N ×6 at 0.8813 0.5709 0.7500; neighbours 1 Co at 1.83 Å, 5 Ba at 2.73–3.10 Å
Volume 155.7 Å³ per formula unit, formation energy -0.462 eV/atom

* * *

## Relaxed crystal structure (±3 kJ/mol per atom)

### HfGeO2
Space group P1 (No. 1), 16 atoms in the conventional cell
Cell: a = 6.343 Å, b = 6.599 Å, c = 6.606 Å, α = 63.28 °, β = 65.34 °, γ = 77.19 °
Hf ×1 at 0.3535 0.1935 0.2423; neighbours 5 O at 2.02–2.21 Å, 1 Ge at 2.78 Å
Hf ×1 at 0.3082 0.6531 0.7865; neighbours 6 O at 2.05–2.16 Å
Hf ×1 at 0.8445 0.4942 0.8108; neighbours 5 O at 2.09–2.30 Å
Hf ×1 at 0.4422 0.6557 0.2561; neighbours 6 O at 2.03–2.30 Å
Ge ×1 at 0.8543 0.6551 0.3350; neighbours 1 O at 2.05 Å, 1 Ge at 2.58 Å
Ge ×1 at 0.9222 0.0830 0.6153; neighbours 1 O at 1.98 Å, 2 Ge at 2.52–2.81 Å, 1 Hf at 2.78 Å
Ge ×1 at 0.4910 0.0832 0.7257; neighbours 2 O at 2.02 Å, 1 Ge at 2.52 Å
Ge ×1 at 0.9643 0.0665 0.1830; neighbours 1 O at 2.06 Å, 2 Ge at 2.58–2.81 Å
O ×1 at 0.9718 0.7587 0.8123; neighbours 1 Ge at 1.98 Å, 2 Hf at 2.05–2.09 Å
O ×1 at 0.4547 0.8689 0.4300; neighbours 3 Hf at 2.05–2.21 Å
O ×1 at 0.5614 0.7427 0.8567; neighbours 1 Ge at 2.03 Å, 3 Hf at 2.11–2.24 Å
O ×1 at 0.5099 0.3606 0.8679; neighbours 3 Hf at 2.05–2.30 Å
O ×1 at 0.6044 0.3613 0.2087; neighbours 3 Hf at 2.02–2.28 Å
O ×1 at 0.1812 0.5354 0.1783; neighbours 1 Ge at 2.05 Å, 3 Hf at 2.16–2.30 Å
O ×1 at 0.2205 0.5034 0.6043; neighbours 3 Hf at 2.03–2.20 Å
O ×1 at 0.3159 0.9847 0.0872; neighbours 2 Ge at 2.02–2.06 Å, 2 Hf at 2.10–2.15 Å
Volume 56.1 Å³ per formula unit, formation energy -882 kJ/mol